Crystal structures (computed, machine-learned potential, ±3 kJ/mol per atom)

### Bi20Pt3Br36
Space group C2/m (No. 12), 118 atoms in the conventional cell
Cell: a = 16.055 Å, b = 14.762 Å, c = 17.399 Å, β = 110.69 °
Bi ×8 at 0.4038 0.1332 0.7691; neighbours 4 Br at 2.77–3.17 Å
Bi ×8 at 0.5873 0.6334 0.1088; neighbours 4 Br at 2.84–3.03 Å
Bi ×4 at 0.3416 0.0000 0.1689; neighbours 6 Br at 2.79–2.95 Å
Bi ×4 at 0.8166 0.0000 0.2804; neighbours 4 Br at 2.83–3.02 Å
Bi ×8 at 0.2286 0.8706 0.5487; neighbours 4 Br at 2.84–3.01 Å
Bi ×4 at 0.5495 0.0000 0.4080; neighbours 4 Br at 2.76–3.17 Å
Bi ×4 at 0.8712 0.0000 0.0700; neighbours 4 Br at 2.85–3.03 Å
Pt ×4 at 0.6805 0.0000 0.3405
Pt ×2 at 0.0000 0.0000 0.0000
Br ×4 at 0.5000 0.7757 0.0000; neighbours 2 Bi at 2.84 Å
Br ×4 at 0.1338 0.0000 0.4291; neighbours 2 Bi at 2.84 Å
Br ×8 at 0.2797 0.1392 0.8470; neighbours 2 Bi at 2.78–3.02 Å
Br ×8 at 0.3757 0.1368 0.4805; neighbours 2 Bi at 2.76–3.00 Å
Br ×8 at 0.4129 0.3621 0.3885; neighbours 2 Bi at 2.83–2.85 Å
Br ×8 at 0.2431 0.8614 0.0490; neighbours 3 Bi at 2.95–3.03 Å
Br ×8 at 0.4577 0.6379 0.1849; neighbours 2 Bi at 2.84 Å
Br ×4 at 0.5278 0.0000 0.9037; neighbours 3 Bi at 2.80–3.17 Å
Br ×8 at 0.6724 0.2761 0.3348; neighbours 2 Bi at 2.77–3.01 Å
Br ×4 at 0.1978 0.0000 0.2362; neighbours 3 Bi at 2.93–3.03 Å
Br ×8 at 0.5759 0.1382 0.7211; neighbours 3 Bi at 2.79–3.17 Å
Volume 1928.8 Å³ per formula unit, formation energy -3396 kJ/mol

### SrMg6ZnO8
Space group P4/mmm (No. 123), 16 atoms in the conventional cell
Cell: a = 4.415 Å, c = 8.611 Å
Sr ×1 at 0.0000 0.0000 0.0000; neighbours 6 O at 2.21–2.35 Å
Mg ×1 at 0.5000 0.5000 0.5000; neighbours 6 O at 2.12–2.21 Å
Mg ×1 at 0.0000 0.0000 0.5000; neighbours 6 O at 1.95–2.21 Å
Mg ×4 at 0.0000 0.5000 0.7395; neighbours 6 O at 2.06–2.24 Å
Zn ×1 at 0.5000 0.5000 0.0000; neighbours 6 O at 2.18–2.21 Å
O ×2 at 0.5000 0.5000 0.7465; neighbours 5 Mg at 2.12–2.21 Å, 1 Zn at 2.18 Å
O ×2 at 0.0000 0.0000 0.7269; neighbours 5 Mg at 1.95–2.21 Å, 1 Sr at 2.35 Å
O ×2 at 0.0000 0.5000 0.0000; neighbours 2 Zn at 2.21 Å, 2 Sr at 2.21 Å, 2 Mg at 2.24 Å
O ×2 at 0.0000 0.5000 0.5000; neighbours 6 Mg at 2.06–2.21 Å
Volume 167.8 Å³ per formula unit, formation energy -4242 kJ/mol
Same arrangement of atoms: SrMg6NbO8, SrMg6CuO8, Mg6CdCuO8, BaMg6CrO8

### MgZn2TiWO6
Space group P1 (No. 1), 11 atoms in the conventional cell
Cell: a = 5.151 Å, b = 5.170 Å, c = 5.835 Å, α = 91.07 °, β = 115.27 °, γ = 119.28 °
Mg ×1 at 0.6877 0.8677 0.5272; neighbours 6 O at 2.02–2.09 Å
Ti ×1 at 0.9894 0.5097 0.4802; neighbours 6 O at 1.91–2.26 Å
Zn ×1 at 0.4933 0.2683 0.7322; neighbours 3 O at 1.92–1.93 Å
Zn ×1 at 0.3589 0.6993 0.0285; neighbours 6 O at 2.07–2.19 Å
W ×1 at 0.0437 0.0425 0.0668; neighbours 6 O at 2.08–2.20 Å
O ×1 at 0.5224 0.9156 0.7789; neighbours 2 Zn at 1.92–2.07 Å, 1 Mg at 2.05 Å, 1 W at 2.20 Å, 1 Ti at 2.26 Å
O ×1 at 0.5226 0.1098 0.3013; neighbours 1 Ti at 2.01 Å, 1 Mg at 2.04 Å, 1 W at 2.08 Å, 1 Zn at 2.17 Å
O ×1 at 0.8899 0.6492 0.7734; neighbours 2 Zn at 1.93–2.10 Å, 1 Mg at 2.09 Å, 1 Ti at 2.18 Å, 1 W at 2.20 Å
O ×1 at 0.8410 0.7807 0.2853; neighbours 1 Mg at 2.02 Å, 1 Ti at 2.05 Å, 1 W at 2.09 Å, 1 Zn at 2.09 Å
O ×1 at 0.1478 0.2768 0.7763; neighbours 2 Zn at 1.92–2.08 Å, 1 Mg at 2.06 Å, 1 W at 2.20 Å, 1 Ti at 2.22 Å
O ×1 at 0.2063 0.4636 0.2999; neighbours 1 Ti at 1.91 Å, 1 Mg at 2.07 Å, 1 W at 2.10 Å, 1 Zn at 2.19 Å
Volume 117.4 Å³ per formula unit, formation energy -2181 kJ/mol